# Polymorphs of NaMgCu2O3 (calculated, ±7 meV/atom)

a) Pmmm, 83.3 Å³ per formula unit, energy above the lowest 141 meV/atom; a = 3.053 Å, b = 3.606 Å, c = 7.567 Å
   Na (0.500, 0.000, 0.500): 8 O at 2.36–2.89 Å
   Mg (0.500, 0.000, 0.000): 4 O at 2.03 Å
   Cu (0.000, 0.500, 0.250): 3 O at 1.89 Å
   O (0.000, 0.000, 0.824): 2 Cu at 1.89 Å, 2 Mg at 2.03 Å, 2 Na at 2.89 Å
   O (0.000, 0.500, 0.500): 2 Cu at 1.89 Å, 4 Na at 2.36 Å

b) P1, 82.5 Å³ per formula unit, energy above the lowest 0 meV/atom; a = 3.128 Å, b = 5.238 Å, c = 5.647 Å, α = 111.3 °, β = 105.4 °, γ = 90.8 °
   Na (0.610, 0.914, 0.782): 5 O at 2.30–2.42 Å
   Mg (0.380, 0.146, 0.294): 5 O at 2.01–2.16 Å
   Cu (0.876, 0.674, 0.244): 4 O at 1.82–2.21 Å
   Cu (0.110, 0.397, 0.776): 2 O at 1.84–1.86 Å
   O (0.823, 0.304, 0.165): 1 Cu at 1.82 Å, 2 Mg at 2.01 Å, 1 Na at 2.30 Å
   O (0.979, 0.043, 0.513): 2 Cu at 1.86–1.93 Å, 2 Mg at 2.15 Å, 2 Na at 2.40–2.42 Å
   O (0.223, 0.752, 0.027): 3 Cu at 1.84–2.21 Å, 1 Mg at 2.02 Å, 2 Na at 2.41 Å

c) C2/m, 113.4 Å³ per formula unit, energy above the lowest 189 meV/atom; a = 9.746 Å, b = 3.997 Å, c = 7.083 Å, β = 124.7 °
   Na (0.500, 0.500, 0.000): 2 O at 2.25 Å
   Mg (0.500, 0.500, 0.500): 4 O at 1.98–2.00 Å
   Cu (0.347, 0.000, 0.165): 4 O at 1.96–2.01 Å
   O (0.644, 0.500, 0.840): 1 Mg at 1.98 Å, 3 Cu at 2.00 Å, 1 Na at 2.25 Å
   O (0.500, 0.000, 0.500): 2 Cu at 1.96 Å, 2 Mg at 2.00 Å


# Polymorphs of NaMgFeO2

a) P1, 73.4 Å³ per formula unit, energy above the lowest 151 meV/atom
   Na: 3 O at 2.36–2.40 Å
   Mg: 3 O at 1.97 Å
   Fe: 4 O at 1.95–2.11 Å
   O: 1 Fe at 1.96 Å, 3 Mg at 1.97 Å
   O: 3 Fe at 1.95–2.11 Å, 3 Na at 2.36–2.40 Å

b) P3m1, 62.8 Å³ per formula unit, energy above the lowest 70 meV/atom
   Na: 6 O at 2.39–2.41 Å
   Mg: 3 O at 1.95 Å
   Fe: 3 O at 2.00 Å
   O: 3 Fe at 2.00 Å, 3 Na at 2.41 Å
   O: 3 Mg at 1.95 Å, 3 Na at 2.39 Å

c) I4mm, 58.6 Å³ per formula unit, energy above the lowest 0 meV/atom
   Na: 5 O at 2.22–2.27 Å
   Mg: 5 O at 1.99–2.24 Å
   Fe: 2 O at 1.82–1.87 Å
   O: 1 Fe at 1.87 Å, 4 Mg at 2.24 Å, 1 Na at 2.27 Å
   O: 1 Fe at 1.82 Å, 1 Mg at 1.99 Å, 4 Na at 2.22 Å